## Relaxed crystal structures (calculated, machine-learned potential, ±0.03 eV/atom)

### NaMg14HfO15
Space group Pmm2 (No. 25), 31 atoms in the conventional cell
Cell: a = 4.271 Å, b = 8.528 Å, c = 8.458 Å
Na ×1 at 0.5000 0.5000 0.0003; neighbours 6 O at 2.14–2.24 Å
Hf ×1 at 0.5000 0.0000 0.9879; neighbours 5 O at 2.04–2.25 Å
Mg ×1 at 0.5000 0.5000 0.4990; neighbours 6 O at 1.99–2.16 Å
Mg ×1 at 0.5000 0.0000 0.4987; neighbours 5 O at 2.07–2.14 Å
Mg ×2 at 0.0000 0.7348 0.9999; neighbours 6 O at 2.00–2.26 Å
Mg ×2 at 0.0000 0.7471 0.5005; neighbours 6 O at 2.11–2.16 Å
Mg ×1 at 0.0000 0.5000 0.7509; neighbours 6 O at 2.09–2.14 Å
Mg ×1 at 0.0000 0.0000 0.7455; neighbours 4 O at 2.07–2.24 Å
Mg ×1 at 0.0000 0.5000 0.2490; neighbours 6 O at 2.10–2.14 Å
Mg ×1 at 0.0000 0.0000 0.2565; neighbours 6 O at 2.06–2.14 Å
Mg ×2 at 0.5000 0.7377 0.7442; neighbours 5 O at 2.03–2.17 Å
Mg ×2 at 0.5000 0.7429 0.2548; neighbours 6 O at 2.07–2.19 Å
O ×1 at 0.5000 0.5000 0.7350; neighbours 5 Mg at 2.00–2.14 Å, 1 Na at 2.24 Å
O ×1 at 0.5000 0.5000 0.2641; neighbours 5 Mg at 1.99–2.14 Å, 1 Na at 2.23 Å
O ×1 at 0.5000 0.0000 0.2542; neighbours 5 Mg at 2.07–2.19 Å, 1 Hf at 2.25 Å
O ×2 at 0.0000 0.7449 0.7503; neighbours 6 Mg at 2.09–2.18 Å
O ×2 at 0.0000 0.7506 0.2495; neighbours 6 Mg at 2.12–2.14 Å
O ×1 at 0.0000 0.5000 0.0011; neighbours 4 Mg at 2.00–2.12 Å, 2 Na at 2.14 Å
O ×1 at 0.0000 0.0000 0.0098; neighbours 4 Mg at 2.09–2.26 Å, 2 Hf at 2.14 Å
O ×1 at 0.0000 0.5000 0.4989; neighbours 6 Mg at 2.11–2.14 Å
O ×1 at 0.0000 0.0000 0.5004; neighbours 6 Mg at 2.06–2.16 Å
O ×2 at 0.5000 0.7609 0.0002; neighbours 1 Hf at 2.04 Å, 4 Mg at 2.15–2.17 Å, 1 Na at 2.22 Å
O ×2 at 0.5000 0.7538 0.4999; neighbours 6 Mg at 2.07–2.16 Å
Volume 308.1 Å³ per formula unit, formation energy -2.870 eV/atom

---

### NaMg6HfO7
Space group P4mm (No. 99), 15 atoms in the conventional cell
Cell: a = 4.324 Å, c = 8.837 Å
Na ×1 at 0.5000 0.5000 0.9958; neighbours 6 O at 2.16–2.37 Å
Hf ×1 at 0.5000 0.5000 0.4991; neighbours 6 O at 2.08–2.17 Å
Mg ×1 at 0.0000 0.0000 0.9877; neighbours 5 O at 2.08–2.16 Å
Mg ×1 at 0.0000 0.0000 0.5154; neighbours 5 O at 2.09–2.16 Å
Mg ×2 at 0.5000 0.0000 0.2227; neighbours 3 O at 2.02–2.19 Å
Mg ×2 at 0.5000 0.0000 0.7656; neighbours 6 O at 2.02–2.19 Å
O ×1 at 0.5000 0.5000 0.2635; neighbours 1 Hf at 2.08 Å, 4 Mg at 2.19 Å, 1 Na at 2.37 Å
O ×1 at 0.5000 0.5000 0.7356; neighbours 1 Hf at 2.09 Å, 4 Mg at 2.18 Å, 1 Na at 2.30 Å
O ×1 at 0.0000 0.0000 0.7521; neighbours 6 Mg at 2.08–2.17 Å
O ×2 at 0.5000 0.0000 0.9943; neighbours 4 Mg at 2.02–2.16 Å, 2 Na at 2.16 Å
O ×2 at 0.5000 0.0000 0.5177; neighbours 3 Mg at 2.16–2.19 Å, 2 Hf at 2.17 Å
Volume 165.2 Å³ per formula unit, formation energy -2.558 eV/atom

---

### NaMg6HfO7
Space group P4mm (No. 99), 15 atoms in the conventional cell
Cell: a = 4.316 Å, c = 8.587 Å
Na ×1 at 0.5000 0.5000 0.0038; neighbours 5 O at 2.16–2.27 Å
Hf ×1 at 0.5000 0.5000 0.4932; neighbours 5 O at 2.12–2.16 Å
Mg ×1 at 0.0000 0.0000 0.0012; neighbours 6 O at 2.16–2.19 Å
Mg ×1 at 0.0000 0.0000 0.4982; neighbours 6 O at 2.10–2.16 Å
Mg ×2 at 0.5000 0.0000 0.2336; neighbours 4 O at 2.00–2.33 Å
Mg ×2 at 0.5000 0.0000 0.7681; neighbours 6 O at 2.00–2.26 Å
O ×1 at 0.5000 0.5000 0.7397; neighbours 1 Hf at 2.12 Å, 4 Mg at 2.17 Å, 1 Na at 2.27 Å
O ×1 at 0.0000 0.0000 0.2531; neighbours 6 Mg at 2.10–2.16 Å
O ×1 at 0.0000 0.0000 0.7465; neighbours 6 Mg at 2.13–2.19 Å
O ×2 at 0.5000 0.0000 0.0007; neighbours 4 Mg at 2.00–2.16 Å, 2 Na at 2.16 Å
O ×2 at 0.5000 0.0000 0.5049; neighbours 4 Mg at 2.16–2.33 Å, 2 Hf at 2.16 Å
Volume 159.9 Å³ per formula unit, formation energy -2.573 eV/atom

---

### NaMg14HfO15
Space group Pmm2 (No. 25), 31 atoms in the conventional cell
Cell: a = 4.277 Å, b = 8.488 Å, c = 8.479 Å
Na ×1 at 0.0000 0.5000 0.0006; neighbours 6 O at 2.14–2.26 Å
Hf ×1 at 0.0000 0.0000 0.5114; neighbours 5 O at 2.09–2.22 Å
Mg ×1 at 0.0000 0.0000 0.0026; neighbours 5 O at 2.00–2.14 Å
Mg ×1 at 0.0000 0.5000 0.4994; neighbours 6 O at 1.98–2.16 Å
Mg ×2 at 0.5000 0.7447 0.9995; neighbours 6 O at 2.08–2.17 Å
Mg ×2 at 0.5000 0.7390 0.5002; neighbours 6 O at 2.03–2.22 Å
Mg ×1 at 0.5000 0.5000 0.7562; neighbours 6 O at 2.07–2.18 Å
Mg ×1 at 0.5000 0.0000 0.7573; neighbours 4 O at 2.06–2.27 Å
Mg ×1 at 0.5000 0.5000 0.2439; neighbours 6 O at 2.06–2.16 Å
Mg ×1 at 0.5000 0.0000 0.2410; neighbours 6 O at 2.05–2.14 Å
Mg ×2 at 0.0000 0.7386 0.7607; neighbours 5 O at 2.04–2.22 Å
Mg ×2 at 0.0000 0.7432 0.2403; neighbours 6 O at 2.05–2.20 Å
O ×1 at 0.0000 0.5000 0.7339; neighbours 5 Mg at 1.99–2.15 Å, 1 Na at 2.26 Å
O ×1 at 0.0000 0.5000 0.2654; neighbours 5 Mg at 1.98–2.15 Å, 1 Na at 2.25 Å
O ×1 at 0.0000 0.0000 0.2494; neighbours 5 Mg at 2.09–2.18 Å, 1 Hf at 2.22 Å
O ×2 at 0.5000 0.7452 0.7486; neighbours 6 Mg at 2.08–2.16 Å
O ×2 at 0.5000 0.7504 0.2516; neighbours 6 Mg at 2.11–2.14 Å
O ×1 at 0.5000 0.5000 0.0008; neighbours 4 Mg at 2.06–2.08 Å, 2 Na at 2.14 Å
O ×1 at 0.5000 0.0000 0.9997; neighbours 6 Mg at 2.05–2.17 Å
O ×1 at 0.5000 0.5000 0.4987; neighbours 6 Mg at 2.03–2.18 Å
O ×1 at 0.5000 0.0000 0.4890; neighbours 4 Mg at 2.10–2.27 Å, 2 Hf at 2.15 Å
O ×2 at 0.0000 0.7647 0.9996; neighbours 5 Mg at 2.00–2.15 Å, 1 Na at 2.25 Å
O ×2 at 0.0000 0.7545 0.4998; neighbours 1 Hf at 2.09 Å, 5 Mg at 2.14–2.22 Å
Volume 307.8 Å³ per formula unit, formation energy -2.863 eV/atom

---

### Na8Mg3HfP6O24
Space group P3 (No. 143), 126 atoms in the conventional cell
Cell: a = 8.935 Å, c = 21.471 Å
Na ×3 at 0.3020 0.3328 0.2525; neighbours 8 O at 2.46–3.03 Å
Na ×3 at 0.3152 0.9756 0.7373; neighbours 7 O at 2.28–2.90 Å
Na ×3 at 0.9631 0.6662 0.5791; neighbours 7 O at 2.41–3.02 Å
Na ×3 at 0.9688 0.2992 0.0958; neighbours 7 O at 2.29–2.89 Å
Na ×3 at 0.6425 0.0126 0.9150; neighbours 8 O at 2.40–3.03 Å
Na ×3 at 0.6491 0.6423 0.4004; neighbours 8 O at 2.27–3.02 Å
Na ×1 at 0.6667 0.3333 0.4963; neighbours 6 O at 2.38–2.48 Å
Na ×1 at 0.6667 0.3333 0.0040; neighbours 6 O at 2.33–2.48 Å
Na ×1 at 0.3333 0.6667 0.8276; neighbours 6 O at 2.34–2.49 Å
Na ×1 at 0.3333 0.6667 0.3268; neighbours 6 O at 2.32–2.52 Å
Na ×1 at 0.0000 0.0000 0.1709; neighbours 6 O at 2.35–2.47 Å
Na ×1 at 0.0000 0.0000 0.6601; neighbours 6 O at 2.31–2.53 Å
Hf ×1 at 0.3333 0.6667 0.9841; neighbours 6 O at 1.99–2.15 Å
Hf ×1 at 0.3333 0.6667 0.4801; neighbours 6 O at 2.02–2.08 Å
Hf ×1 at 0.0000 0.0000 0.8143; neighbours 6 O at 2.03–2.07 Å
Mg ×1 at 0.6667 0.3333 0.3489; neighbours 6 O at 1.99–2.15 Å
Mg ×1 at 0.6667 0.3333 0.8513; neighbours 6 O at 2.02–2.15 Å
Mg ×1 at 0.6667 0.3333 0.6467; neighbours 6 O at 2.05–2.10 Å
Mg ×1 at 0.6667 0.3333 0.1507; neighbours 6 O at 2.00–2.18 Å
Mg ×1 at 0.3333 0.6667 0.6844; neighbours 6 O at 2.00–2.14 Å
Mg ×1 at 0.3333 0.6667 0.1880; neighbours 6 O at 2.03–2.08 Å
Mg ×1 at 0.0000 0.0000 0.0236; neighbours 6 O at 2.05 Å
Mg ×1 at 0.0000 0.0000 0.5166; neighbours 6 O at 2.02–2.16 Å
Mg ×1 at 0.0000 0.0000 0.3134; neighbours 6 O at 2.05–2.09 Å
P ×3 at 0.9639 0.3324 0.2491; neighbours 4 O at 1.53–1.54 Å
P ×3 at 0.9628 0.6289 0.7513; neighbours 4 O at 1.52–1.58 Å
P ×3 at 0.6328 0.6666 0.5858; neighbours 4 O at 1.52–1.56 Å
P ×3 at 0.6340 0.9677 0.0855; neighbours 4 O at 1.50–1.59 Å
P ×3 at 0.2989 0.0006 0.9201; neighbours 4 O at 1.50–1.56 Å
P ×3 at 0.2975 0.2957 0.4175; neighbours 4 O at 1.52–1.58 Å
O ×3 at 0.8715 0.3455 0.3068; neighbours 1 P at 1.53 Å, 1 Mg at 1.99 Å, 2 Na at 2.27–2.97 Å
O ×3 at 0.8734 0.5359 0.8111; neighbours 1 P at 1.52 Å, 1 Mg at 2.02 Å, 1 Na at 2.42 Å
O ×3 at 0.4562 0.3090 0.6943; neighbours 1 P at 1.52 Å, 1 Mg at 2.05 Å, 2 Na at 2.69–2.75 Å
O ×3 at 0.4584 0.1383 0.1904; neighbours 1 P at 1.53 Å, 1 Mg at 2.00 Å, 2 Na at 2.29–3.03 Å
O ×3 at 0.5400 0.6789 0.6431; neighbours 1 P at 1.52 Å, 1 Mg at 2.00 Å, 1 Na at 2.28 Å
O ×3 at 0.5349 0.8560 0.1399; neighbours 1 P at 1.50 Å, 1 Mg at 2.03 Å, 2 Na at 2.66–2.89 Å
O ×3 at 0.1297 0.6604 0.0242; neighbours 1 P at 1.59 Å, 1 Hf at 1.99 Å, 1 Na at 2.62 Å
O ×3 at 0.1347 0.4750 0.5278; neighbours 1 P at 1.56 Å, 1 Hf at 2.02 Å, 2 Na at 2.98–3.02 Å
O ×3 at 0.2032 0.0059 0.9767; neighbours 1 P at 1.50 Å, 1 Mg at 2.05 Å, 2 Na at 2.76–3.03 Å
O ×3 at 0.2079 0.2024 0.4772; neighbours 1 P at 1.52 Å, 1 Mg at 2.02 Å, 1 Na at 2.41 Å
O ×3 at 0.7897 0.9766 0.3605; neighbours 1 P at 1.52 Å, 1 Mg at 2.05 Å, 3 Na at 2.55–3.02 Å
O ×3 at 0.7961 0.8090 0.8611; neighbours 1 P at 1.56 Å, 1 Hf at 2.03 Å, 2 Na at 2.90–3.00 Å
O ×3 at 0.6850 0.1619 0.4151; neighbours 1 P at 1.53 Å, 1 Mg at 2.15 Å, 3 Na at 2.38–2.55 Å
O ×3 at 0.6797 0.5213 0.9169; neighbours 1 P at 1.52 Å, 1 Mg at 2.15 Å, 3 Na at 2.40–2.48 Å
O ×3 at 0.6435 0.5013 0.5839; neighbours 1 P at 1.53 Å, 1 Mg at 2.10 Å, 3 Na at 2.44–2.48 Å
O ×3 at 0.6447 0.1427 0.0824; neighbours 1 P at 1.52 Å, 1 Mg at 2.18 Å, 3 Na at 2.33–2.53 Å
O ×3 at 0.3515 0.4942 0.7494; neighbours 1 P at 1.53 Å, 1 Mg at 2.14 Å, 3 Na at 2.34–2.55 Å
O ×3 at 0.3487 0.8546 0.2491; neighbours 1 P at 1.54 Å, 1 Mg at 2.08 Å, 3 Na at 2.32–2.50 Å
O ×3 at 0.3148 0.8349 0.9168; neighbours 1 P at 1.56 Å, 1 Hf at 2.15 Å, 3 Na at 2.49–2.56 Å
O ×3 at 0.3241 0.4842 0.4180; neighbours 1 P at 1.58 Å, 1 Hf at 2.08 Å, 3 Na at 2.52–2.60 Å
O ×3 at 0.0139 0.8270 0.0836; neighbours 1 P at 1.52 Å, 1 Mg at 2.06 Å, 3 Na at 2.44–2.50 Å
O ×3 at 0.0138 0.1874 0.5835; neighbours 1 P at 1.53 Å, 1 Mg at 2.16 Å, 3 Na at 2.31–2.52 Å
O ×3 at 0.9822 0.1702 0.2508; neighbours 1 P at 1.54 Å, 1 Mg at 2.09 Å, 3 Na at 2.35–2.48 Å
O ×3 at 0.9894 0.8173 0.7521; neighbours 1 P at 1.58 Å, 1 Hf at 2.07 Å, 3 Na at 2.53–2.58 Å
Volume 494.9 Å³ per formula unit, formation energy -2.795 eV/atom
Same arrangement of atoms: Na8Mg3ZrP6O24

---

### Na3MgHfP3O12
Space group Cc (No. 9), 80 atoms in the conventional cell
Cell: a = 15.280 Å, b = 8.854 Å, c = 9.012 Å, β = 123.41 °
Na ×4 at 0.3032 0.6605 0.9464; neighbours 5 O at 2.29–2.50 Å
Na ×4 at 0.0104 0.6132 0.7701; neighbours 8 O at 2.41–2.75 Å
Na ×4 at 0.6649 0.4396 0.1880; neighbours 6 O at 2.28–2.66 Å
Hf ×4 at 0.8953 0.7534 0.9529; neighbours 6 O at 2.03–2.10 Å
Mg ×4 at 0.0943 0.7447 0.5568; neighbours 6 O at 1.98–2.13 Å
P ×4 at 0.0007 0.9553 0.7624; neighbours 4 O at 1.50–1.56 Å
P ×4 at 0.8557 0.3891 0.7737; neighbours 4 O at 1.51–1.56 Å
P ×4 at 0.1374 0.3911 0.7508; neighbours 4 O at 1.50–1.56 Å
O ×4 at 0.1477 0.5570 0.7234; neighbours 1 P at 1.51 Å, 1 Mg at 2.08 Å, 2 Na at 2.29–2.41 Å
O ×4 at 0.8535 0.5641 0.7901; neighbours 1 P at 1.56 Å, 1 Hf at 2.08 Å, 2 Na at 2.50–2.54 Å
O ×4 at 0.4321 0.5484 0.5882; neighbours 1 P at 1.56 Å, 1 Hf at 2.03 Å, 1 Na at 2.48 Å
O ×4 at 0.0553 0.0568 0.9217; neighbours 1 P at 1.50 Å, 1 Mg at 2.03 Å, 1 Na at 2.28 Å
O ×4 at 0.7487 0.3279 0.7128; neighbours 1 P at 1.51 Å, 1 Mg at 2.11 Å, 2 Na at 2.32–2.37 Å
O ×4 at 0.2395 0.3051 0.8051; neighbours 1 P at 1.55 Å, 1 Hf at 2.04 Å, 1 Na at 2.40 Å
O ×4 at 0.8819 0.3647 0.6320; neighbours 1 P at 1.55 Å, 1 Hf at 2.03 Å, 1 Na at 2.75 Å
O ×4 at 0.1107 0.3738 0.8869; neighbours 1 P at 1.50 Å, 1 Mg at 1.98 Å, 1 Na at 2.48 Å
O ×4 at 0.9393 0.3214 0.9511; neighbours 1 P at 1.52 Å, 1 Mg at 2.09 Å, 2 Na at 2.50–2.52 Å
O ×4 at 0.0519 0.3123 0.5738; neighbours 1 P at 1.56 Å, 1 Hf at 2.09 Å, 2 Na at 2.53–2.66 Å
O ×4 at 0.0779 0.8587 0.7488; neighbours 1 P at 1.52 Å, 1 Mg at 2.13 Å, 2 Na at 2.46 Å
O ×4 at 0.9197 0.8498 0.7653; neighbours 1 P at 1.56 Å, 1 Hf at 2.10 Å, 2 Na at 2.41–2.50 Å
Volume 254.5 Å³ per formula unit, formation energy -2.881 eV/atom

---

### Na10Mg3Hf5P12O48
Space group P1 (No. 1), 234 atoms in the conventional cell
Cell: a = 8.869 Å, b = 15.344 Å, c = 21.946 Å, α = 90.08 °, β = 90.02 °, γ = 90.00 °
Na: neighbours 6 to 8 O at 2.27–3.04 Å
Hf: neighbours 6 O at 1.99–2.15 Å
Mg: neighbours 6 O at 1.97–2.18 Å
P: neighbours 4 O at 1.49–1.58 Å
O: neighbours 1 P at 1.49–1.58 Å, 0 to 1 Hf at 1.99–2.15 Å, 0 to 1 Mg at 1.97–2.18 Å, 0 to 3 Na at 2.27–3.04 Å
Volume 995.5 Å³ per formula unit, formation energy -2.918 eV/atom

---

### Na3MgHfP3O12
Space group Cc (No. 9), 240 atoms in the conventional cell
Cell: a = 15.395 Å, b = 8.872 Å, c = 21.888 Å, β = 90.43 °
Na ×4 at 0.0200 0.9560 0.5071; neighbours 6 O at 2.28–2.84 Å
Na ×4 at 0.1681 0.5073 0.1722; neighbours 6 O at 2.34–2.61 Å
Na ×4 at 0.3377 0.0032 0.8399; neighbours 6 O at 2.36–2.62 Å
Na ×4 at 0.3138 0.6756 0.7596; neighbours 7 O at 2.33–2.93 Å
Na ×4 at 0.0044 0.6405 0.7518; neighbours 8 O at 2.36–2.84 Å
Na ×4 at 0.3497 0.6846 0.4317; neighbours 6 O at 2.31–2.74 Å
Na ×4 at 0.1718 0.1384 0.4175; neighbours 8 O at 2.33–2.89 Å
Na ×4 at 0.0117 0.6976 0.0863; neighbours 8 O at 2.31–3.02 Å
Na ×4 at 0.3392 0.6426 0.0855; neighbours 8 O at 2.40–2.83 Å
Hf ×4 at 0.0029 0.9969 0.3513; neighbours 6 O at 1.99–2.12 Å
Hf ×4 at 0.1654 0.4936 0.0186; neighbours 6 O at 1.99–2.13 Å
Hf ×4 at 0.3299 0.9970 0.6858; neighbours 6 O at 2.00–2.13 Å
Mg ×4 at 0.0017 0.9968 0.6479; neighbours 6 O at 1.96–2.16 Å
Mg ×4 at 0.1626 0.5058 0.3130; neighbours 6 O at 1.95–2.14 Å
Mg ×4 at 0.3326 0.9982 0.9813; neighbours 6 O at 1.98–2.14 Å
P ×4 at 0.3506 0.3520 0.7458; neighbours 4 O at 1.51–1.57 Å
P ×4 at 0.1470 0.8522 0.7527; neighbours 4 O at 1.49–1.56 Å
P ×4 at 0.0014 0.2961 0.7435; neighbours 4 O at 1.50–1.57 Å
P ×4 at 0.0162 0.3548 0.4122; neighbours 4 O at 1.50–1.57 Å
P ×4 at 0.3142 0.3518 0.4140; neighbours 4 O at 1.51–1.57 Å
P ×4 at 0.1678 0.7943 0.4144; neighbours 4 O at 1.49–1.56 Å
P ×4 at 0.1834 0.8595 0.0760; neighbours 4 O at 1.50–1.57 Å
P ×4 at 0.4793 0.8589 0.0874; neighbours 4 O at 1.50–1.56 Å
P ×4 at 0.3328 0.3016 0.0818; neighbours 4 O at 1.51–1.55 Å
O ×4 at 0.3917 0.4064 0.6873; neighbours 1 P at 1.51 Å, 1 Mg at 2.07 Å, 1 Na at 2.40 Å
O ×4 at 0.0851 0.9023 0.7040; neighbours 1 P at 1.49 Å, 1 Mg at 1.96 Å, 1 Na at 2.84 Å
O ×4 at 0.0020 0.2089 0.6847; neighbours 1 P at 1.50 Å, 1 Mg at 2.05 Å, 1 Na at 2.31 Å
O ×4 at 0.1130 0.0950 0.3160; neighbours 1 P at 1.56 Å, 1 Hf at 2.06 Å, 1 Na at 2.42 Å
O ×4 at 0.4134 0.6135 0.3007; neighbours 1 P at 1.57 Å, 1 Hf at 2.04 Å, 1 Na at 2.81 Å
O ×4 at 0.4965 0.3160 0.2980; neighbours 1 P at 1.55 Å, 1 Hf at 1.99 Å, 1 Na at 2.93 Å
O ×4 at 0.0558 0.4061 0.3532; neighbours 1 P at 1.50 Å, 1 Mg at 2.07 Å, 1 Na at 2.39 Å
O ×4 at 0.2588 0.3863 0.3585; neighbours 1 P at 1.51 Å, 1 Mg at 2.07 Å, 2 Na at 2.39–2.89 Å
O ×4 at 0.1691 0.6895 0.3614; neighbours 1 P at 1.49 Å, 1 Mg at 1.95 Å
O ×4 at 0.2720 0.5751 0.9719; neighbours 1 P at 1.57 Å, 1 Hf at 2.07 Å, 2 Na at 2.74 Å
O ×4 at 0.0784 0.6090 0.9669; neighbours 1 P at 1.56 Å, 1 Hf at 2.03 Å, 2 Na at 2.88–2.92 Å
O ×4 at 0.1602 0.2974 0.9748; neighbours 1 P at 1.56 Å, 1 Hf at 1.99 Å
O ×4 at 0.2206 0.9109 0.0163; neighbours 1 P at 1.50 Å, 1 Mg at 2.04 Å, 1 Na at 2.33 Å
O ×4 at 0.4152 0.8979 0.0378; neighbours 1 P at 1.50 Å, 1 Mg at 1.98 Å, 1 Na at 2.76 Å
O ×4 at 0.3347 0.2021 0.0261; neighbours 1 P at 1.51 Å, 1 Mg at 2.06 Å, 2 Na at 2.31–3.02 Å
O ×4 at 0.4442 0.0788 0.6493; neighbours 1 P at 1.56 Å, 1 Hf at 2.07 Å, 2 Na at 2.48–3.00 Å
O ×4 at 0.2479 0.1023 0.6290; neighbours 1 P at 1.56 Å, 1 Hf at 2.00 Å, 1 Na at 2.83 Å
O ×4 at 0.3287 0.7964 0.6403; neighbours 1 P at 1.55 Å, 1 Hf at 2.04 Å, 1 Na at 2.83 Å
O ×4 at 0.4931 0.3092 0.5902; neighbours 1 P at 1.51 Å, 1 Mg at 2.09 Å, 2 Na at 2.28–2.41 Å
O ×4 at 0.0934 0.0792 0.5863; neighbours 1 P at 1.51 Å, 1 Mg at 2.09 Å, 2 Na at 2.33 Å
O ×4 at 0.4128 0.5967 0.5823; neighbours 1 P at 1.53 Å, 1 Mg at 2.16 Å, 3 Na at 2.38–2.65 Å
O ×4 at 0.0099 0.1786 0.4142; neighbours 1 P at 1.57 Å, 1 Hf at 2.12 Å, 3 Na at 2.50–2.84 Å
O ×4 at 0.4037 0.4320 0.4103; neighbours 1 P at 1.55 Å, 1 Hf at 2.09 Å, 2 Na at 2.44–2.77 Å
O ×4 at 0.0871 0.8999 0.4146; neighbours 1 P at 1.56 Å, 1 Hf at 2.08 Å, 2 Na at 2.33–2.49 Å
O ×4 at 0.1578 0.3187 0.2517; neighbours 1 P at 1.52 Å, 1 Mg at 2.14 Å, 3 Na at 2.39–2.42 Å
O ×4 at 0.2638 0.5726 0.2542; neighbours 1 P at 1.51 Å, 1 Mg at 2.11 Å, 2 Na at 2.33–2.38 Å
O ×4 at 0.0762 0.5948 0.2489; neighbours 1 P at 1.51 Å, 1 Mg at 2.08 Å, 2 Na at 2.34–2.36 Å
O ×4 at 0.1787 0.6832 0.0779; neighbours 1 P at 1.57 Å, 1 Hf at 2.13 Å, 3 Na at 2.50–2.60 Å
O ×4 at 0.0666 0.4447 0.0796; neighbours 1 P at 1.56 Å, 1 Hf at 2.08 Å, 2 Na at 2.40–2.61 Å
O ×4 at 0.2516 0.4057 0.0836; neighbours 1 P at 1.55 Å, 1 Hf at 2.09 Å, 2 Na at 2.50 Å
O ×4 at 0.3239 0.8164 0.9207; neighbours 1 P at 1.51 Å, 1 Mg at 2.09 Å, 2 Na at 2.38–2.43 Å
O ×4 at 0.4259 0.0843 0.9221; neighbours 1 P at 1.51 Å, 1 Mg at 2.09 Å, 2 Na at 2.36 Å
O ×4 at 0.2489 0.1078 0.9165; neighbours 1 P at 1.52 Å, 1 Mg at 2.14 Å, 3 Na at 2.36–2.49 Å
O ×4 at 0.3439 0.1774 0.7468; neighbours 1 P at 1.55 Å, 1 Hf at 2.09 Å, 2 Na at 2.49–2.56 Å
O ×4 at 0.2396 0.9205 0.7474; neighbours 1 P at 1.55 Å, 1 Hf at 2.06 Å, 2 Na at 2.47–2.62 Å
O ×4 at 0.4143 0.8874 0.7494; neighbours 1 P at 1.57 Å, 1 Hf at 2.13 Å, 3 Na at 2.45–2.64 Å
Volume 249.1 Å³ per formula unit, formation energy -2.875 eV/atom